Polymorphs of Na3ZnNbSiP2O12 (calculated, machine-learned potential, ±7 meV/atom)

1) Cc, 244.9 Å³ per formula unit, energy above the lowest 6 meV/atom; a = 15.198 Å, b = 8.813 Å, c = 8.830 Å, β = 124.1 °
   Na: 6 to 9 O at 2.23–3.00 Å
   Nb: 6 O at 1.90–2.10 Å
   Zn: 5 O at 1.87–2.16 Å
   Si: 4 O at 1.56–1.69 Å
   P: 4 O at 1.49–1.60 Å
   O: 0 to 1 Si at 1.56–1.69 Å, 0 to 1 Zn at 1.87–2.16 Å, 1 to 3 Na at 2.23–3.00 Å, 0 to 1 P at 1.49–1.60 Å, 0 to 1 Nb at 1.90–2.10 Å
2) Cc, 246.2 Å³ per formula unit, energy above the lowest 0 meV/atom; a = 15.449 Å, b = 8.867 Å, c = 21.567 Å, β = 90.5 °
   Na: 6 to 8 O at 2.24–3.00 Å
   Nb: 6 O at 1.86–2.12 Å
   Zn: 5 to 6 O at 1.92–2.22 Å
   Si: 4 O at 1.56–1.73 Å
   P: 4 O at 1.47–1.60 Å
   O: 0 to 1 Si at 1.56–1.73 Å, 0 to 1 Zn at 1.92–2.22 Å, 0 to 3 Na at 2.24–3.00 Å, 0 to 1 P at 1.47–1.60 Å, 0 to 1 Nb at 1.86–2.12 Å


Polymorphs of Na3ZnTaSiP2O12 (±3 kcal/mol)

1) Cc, 246.2 Å³ per formula unit, energy above the lowest 0.0 kcal/mol; a = 15.447 Å, b = 8.860 Å, c = 21.591 Å, β = 90.6 °
   Na: 6 to 8 O at 2.23–2.97 Å
   Ta: 6 O at 1.88–2.10 Å
   Zn: 5 to 6 O at 1.93–2.21 Å
   Si: 4 O at 1.56–1.71 Å
   P: 4 O at 1.47–1.60 Å
   O: 0 to 1 Si at 1.56–1.71 Å, 0 to 1 Zn at 1.93–2.21 Å, 0 to 3 Na at 2.23–2.97 Å, 0 to 1 P at 1.47–1.60 Å, 0 to 1 Ta at 1.88–2.10 Å
2) Cc, 245.2 Å³ per formula unit, energy above the lowest 2.6 kcal/mol; a = 15.229 Å, b = 8.810 Å, c = 8.823 Å, β = 124.0 °
   Na: 6 to 9 O at 2.23–3.00 Å
   Ta: 6 O at 1.91–2.08 Å
   Zn: 5 O at 1.86–2.17 Å
   Si: 4 O at 1.56–1.69 Å
   P: 4 O at 1.49–1.60 Å
   O: 0 to 1 Si at 1.56–1.69 Å, 0 to 1 Zn at 1.86–2.17 Å, 1 to 3 Na at 2.23–3.00 Å, 0 to 1 P at 1.49–1.60 Å, 0 to 1 Ta at 1.91–2.08 Å


Polymorphs of Na3ZnTiP3O12 (±7 meV/atom)

1) Cc, 236.1 Å³ per formula unit, relative energy 1 meV/atom; a = 15.165 Å, b = 8.757 Å, c = 21.339 Å, β = 90.5 °
   Na: 6 to 8 O at 2.27–2.94 Å
   Ti: 6 O at 1.82–2.12 Å
   Zn: 6 O at 1.91–2.26 Å
   P: 4 O at 1.47–1.60 Å
   O: 1 P at 1.47–1.60 Å, 0 to 1 Zn at 1.91–2.26 Å, 0 to 3 Na at 2.27–2.94 Å, 0 to 1 Ti at 1.82–2.12 Å
2) Cc, 235.7 Å³ per formula unit, relative energy 0 meV/atom; a = 15.055 Å, b = 8.752 Å, c = 8.676 Å, β = 124.4 °
   Na: 6 to 9 O at 2.28–3.04 Å
   Ti: 6 O at 1.84–2.09 Å
   Zn: 6 O at 1.93–2.19 Å
   P: 4 O at 1.49–1.59 Å
   O: 1 P at 1.49–1.59 Å, 0 to 1 Zn at 1.93–2.19 Å, 1 to 3 Na at 2.28–3.04 Å, 0 to 1 Ti at 1.84–2.09 Å


Polymorphs of Na3ZrSnSi2PO12 (±13 kJ/mol)

a) P1, 256.7 Å³ per formula unit, relative energy 5.2 kJ/mol; a = 8.963 Å, b = 8.967 Å, c = 22.094 Å, α = 89.5 °, β = 89.5 °, γ = 60.1 °
   Na: 6 to 8 O at 2.33–3.05 Å
   Zr: 6 O at 1.96–2.20 Å
   Si: 4 O at 1.60–1.65 Å
   Sn: 6 O at 1.95–2.16 Å
   P: 4 O at 1.52–1.55 Å
   O: 0 to 1 P at 1.52–1.55 Å, 0 to 1 Zr at 1.96–2.20 Å, 0 to 3 Na at 2.33–3.05 Å, 0 to 1 Si at 1.60–1.65 Å, 0 to 1 Sn at 1.95–2.16 Å

b) P1, 256.8 Å³ per formula unit, relative energy 0.0 kJ/mol; a = 8.975 Å, b = 8.989 Å, c = 12.733 Å, α = 90.1 °, β = 90.5 °, γ = 90.0 °
   Na: 6 to 8 O at 2.29–3.04 Å
   Zr: 6 O at 1.95–2.24 Å
   Si: 4 O at 1.61–1.64 Å
   Sn: 6 O at 1.95–2.15 Å
   P: 4 O at 1.52–1.55 Å
   O: 0 to 1 Si at 1.61–1.64 Å, 0 to 1 Sn at 1.95–2.15 Å, 0 to 3 Na at 2.29–3.04 Å, 0 to 1 Zr at 1.95–2.24 Å, 0 to 1 P at 1.52–1.55 Å